LiGTe2 in I-42d (No. 122): G = Al, Ga and In (calculated, machine-learned potential, ±0.03 eV per atom)

compound,a (Å),c (Å),volume per formula unit (Å³),G–Te distance (Å),energy of formation (eV per formula unit)
LiAlTe2,6.302,11.698,116.1,2.61,-3.46
LiGaTe2,6.288,11.722,115.9,2.61,-2.97
LiInTe2,6.396,12.476,127.6,2.78,-2.97

* * *

Mixtures of solids and their lowest-energy products at 0 K

Li2Te + Mg: no products of lower energy found

3 SnF2 + 2 RhF3 = 2 Rh + 3 SnF4
Formation energies (kJ/mol): SnF2 -682.3; RhF3 -633.9; Rh 0.0; SnF4 -1245.8.
ΔE = 2×(0.0) + 3×(-1245.8) − 3×(-682.3) − 2×(-633.9) ≈ -423 ± 30 kJ/mol